## Crystal structures of CoH7C3NO6 (computed, from a machine-learned potential, ±12 kJ/mol)

1) P6_3, 186.2 Å³ per formula unit, relative energy 0.0 kJ/mol
   Co: 6 O at 2.09–2.10 Å
   H: 0 to 1 C at 1.09 Å, 0 to 1 N at 1.01–1.04 Å
   C: 1 H at 1.09 Å, 2 O at 1.25 Å
   N: 4 H at 1.01–1.04 Å
   O: 1 C at 1.25 Å, 1 Co at 2.09–2.10 Å

2) C2, 186.6 Å³ per formula unit, relative energy 5.0 kJ/mol
   Co: 6 O at 2.07–2.12 Å
   H: 0 to 1 C at 1.09 Å, 0 to 1 N at 1.02 Å
   C: 1 H at 1.09 Å, 2 O at 1.26 Å
   N: 4 H at 1.02 Å
   O: 1 C at 1.26 Å, 1 Co at 2.07–2.12 Å

---

## Crystal structures of CoC8N6 (±7 meV/atom)

a) Pmna, 203.3 Å³ per formula unit, relative energy 0 meV/atom; a = 7.491 Å, b = 5.233 Å, c = 10.370 Å
   Co (0.500, 0.500, 0.500): 6 N at 2.10–2.13 Å
   C (0.000, 0.116, 0.751): 1 N at 1.16 Å, 1 C at 1.40 Å
   C (0.000, 0.921, 0.659): 3 C at 1.40 Å
   C (0.160, 0.812, 0.615): 1 N at 1.16 Å, 1 C at 1.40 Å
   N (0.290, 0.718, 0.577): 1 C at 1.16 Å, 1 Co at 2.10 Å
   N (0.000, 0.276, 0.829): 1 C at 1.16 Å, 1 Co at 2.13 Å
b) C2/m, 231.5 Å³ per formula unit, relative energy 27 meV/atom; a = 12.817 Å, b = 7.390 Å, c = 5.211 Å, β = 110.2 °
   Co (0.500, 0.500, 0.500): 6 N at 2.09–2.17 Å
   C (0.848, 0.500, 0.770): 3 C at 1.40 Å
   C (0.746, 0.500, 0.810): 1 N at 1.17 Å, 1 C at 1.40 Å
   C (0.894, 0.662, 0.718): 1 N at 1.16 Å, 1 C at 1.40 Å
   N (0.659, 0.500, 0.833): 1 C at 1.17 Å, 1 Co at 2.17 Å
   N (0.935, 0.792, 0.672): 1 C at 1.16 Å, 1 Co at 2.09 Å

---

## Crystal structures of CoHCO3 (±0.9 kcal/mol)

a) P-1, 72.1 Å³ per formula unit, energy above the lowest 14.6 kcal/mol
   Co: 5 O at 1.79–2.12 Å
   H: 0 to 1 C at 1.09 Å, 0 to 1 O at 0.97 Å
   C: 0 to 1 H at 1.09 Å, 2 O at 1.19–1.41 Å, 0 to 1 C at 1.53 Å
   O: 0 to 2 C at 1.19–1.41 Å, 0 to 4 Co at 1.79–2.12 Å, 0 to 1 H at 0.97 Å

b) R-3, 60.7 Å³ per formula unit, energy above the lowest 0.0 kcal/mol
   Co: 6 O at 1.83–2.00 Å
   H: 1 C at 1.09 Å
   C: 1 H at 1.09 Å, 2 O at 1.24–1.28 Å
   O: 0 to 1 C at 1.24–1.28 Å, 1 to 3 Co at 1.83–2.00 Å

---

## Relaxed crystal structures (±0.05 eV per atom)

CoH9C6S6O3
Space group P2_1/c (No. 14), 100 atoms in the conventional cell
Cell: a = 9.351 Å, b = 13.292 Å, c = 12.394 Å, β = 119.70 °
Co ×4 at 0.5929 0.4947 0.2654; neighbours 6 S at 2.26 Å
H ×4 at 0.9041 0.1354 0.2653; neighbours 1 C at 1.09 Å
H ×4 at 0.6350 0.6796 0.5859; neighbours 1 C at 1.09 Å
H ×4 at 0.2415 0.2368 0.4473; neighbours 1 C at 1.09 Å
H ×4 at 0.7498 0.1652 0.4742; neighbours 1 C at 1.09 Å
H ×4 at 0.8463 0.6496 0.6359; neighbours 1 C at 1.08 Å
H ×4 at 0.0884 0.7531 0.4218; neighbours 1 C at 1.09 Å
H ×4 at 0.0392 0.8655 0.4746; neighbours 1 C at 1.08 Å
H ×4 at 0.9260 0.5503 0.1854; neighbours 1 C at 1.08 Å
H ×4 at 0.8919 0.0324 0.1682; neighbours 1 C at 1.09 Å
C ×4 at 0.2416 0.2907 0.3812; neighbours 3 H at 1.08 Å, 1 O at 1.44 Å
C ×4 at 0.2734 0.0033 0.7057; neighbours 1 O at 1.31 Å, 2 S at 1.69 Å
C ×4 at 0.2271 0.8250 0.1458; neighbours 1 O at 1.31 Å, 2 S at 1.69 Å
C ×4 at 0.9411 0.4419 0.7634; neighbours 3 H at 1.08 Å, 1 O at 1.44 Å
C ×4 at 0.1283 0.6946 0.9987; neighbours 3 H at 1.08 Å, 1 O at 1.45 Å
C ×4 at 0.7379 0.6634 0.2435; neighbours 1 O at 1.31 Å, 2 S at 1.69 Å
S ×4 at 0.5725 0.8908 0.6233; neighbours 1 C at 1.69 Å, 1 Co at 2.26 Å
S ×4 at 0.7463 0.3845 0.2252; neighbours 1 C at 1.69 Å, 1 Co at 2.27 Å
S ×4 at 0.6514 0.9201 0.3630; neighbours 1 C at 1.69 Å, 1 Co at 2.27 Å
S ×4 at 0.6704 0.1200 0.9188; neighbours 1 C at 1.69 Å, 1 Co at 2.26 Å
S ×4 at 0.5829 0.4269 0.6859; neighbours 1 C at 1.69 Å, 1 Co at 2.27 Å
S ×4 at 0.8047 0.6012 0.3792; neighbours 1 C at 1.69 Å, 1 Co at 2.27 Å
O ×4 at 0.1163 0.0064 0.6722; neighbours 2 C at 1.31–1.44 Å
O ×4 at 0.8169 0.7569 0.7382; neighbours 2 C at 1.31–1.44 Å
O ×4 at 0.1336 0.7550 0.6040; neighbours 2 C at 1.31–1.45 Å
Volume 334.5 Å³ per formula unit, formation energy -6.68 eV per formula unit

CoH18C6SO10
Space group Pc (No. 7), 144 atoms in the conventional cell
Cell: a = 10.828 Å, b = 6.664 Å, c = 20.870 Å, β = 106.21 °
Co: neighbours 4 O at 1.80–2.11 Å, 1 C at 1.97 Å
H: neighbours 0 to 1 O at 0.97–1.02 Å, 0 to 1 C at 1.08 Å
C: neighbours 1 to 2 H at 1.08 Å, 1 C at 1.46–1.51 Å, 0 to 2 O at 1.40–1.46 Å, 0 to 1 Co at 1.97 Å
S: neighbours 3 O at 1.49–1.65 Å
O: neighbours 0 to 2 C at 1.40–1.46 Å, 0 to 1 Co at 1.80–2.11 Å, 0 to 2 H at 0.97–1.02 Å, 0 to 1 O at 1.44 Å, 0 to 1 S at 1.49–1.65 Å
Volume 361.5 Å³ per formula unit, formation energy -19.25 eV per formula unit

CoHgC4N4S4
Space group I-4 (No. 82), 28 atoms in the conventional cell
Cell: a = 11.101 Å, c = 4.286 Å
Co ×2 at 0.0000 0.0000 0.0000; neighbours 4 N at 1.96 Å
Hg ×2 at 0.5000 0.0000 0.7500; neighbours 4 S at 2.56 Å
C ×8 at 0.0815 0.2274 0.3718; neighbours 1 N at 1.17 Å, 1 S at 1.65 Å
S ×8 at 0.3490 0.8721 0.4423; neighbours 1 C at 1.65 Å, 1 Hg at 2.56 Å
N ×8 at 0.1402 0.9500 0.7554; neighbours 1 C at 1.17 Å, 1 Co at 1.96 Å
Volume 264.1 Å³ per formula unit, formation energy 2.53 eV per formula unit
Same arrangement of atoms: ZnHgC4N4Se4

Co2HgC8O8
Space group P2_1/c (No. 14), 76 atoms in the conventional cell
Cell: a = 6.465 Å, b = 16.225 Å, c = 12.162 Å, β = 100.35 °
Co ×4 at 0.4149 0.8004 0.0620; neighbours 4 C at 1.79 Å, 1 Hg at 2.51 Å
Co ×4 at 0.8227 0.5443 0.1893; neighbours 4 C at 1.80 Å, 1 Hg at 2.51 Å
Hg ×4 at 0.6165 0.6714 0.1224; neighbours 2 Co at 2.51 Å
C ×4 at 0.2737 0.8929 0.0154; neighbours 1 O at 1.14 Å, 1 Co at 1.79 Å
C ×4 at 0.4555 0.8196 0.2103; neighbours 1 O at 1.14 Å, 1 Co at 1.80 Å
C ×4 at 0.2139 0.7280 0.0035; neighbours 1 O at 1.14 Å, 1 Co at 1.80 Å
C ×4 at 0.6336 0.8177 0.9920; neighbours 1 O at 1.14 Å, 1 Co at 1.80 Å
C ×4 at 0.0253 0.6195 0.2322; neighbours 1 O at 1.14 Å, 1 Co at 1.80 Å
C ×4 at 0.6109 0.5325 0.2655; neighbours 1 O at 1.14 Å, 1 Co at 1.80 Å
C ×4 at 0.7677 0.5163 0.0441; neighbours 1 O at 1.14 Å, 1 Co at 1.80 Å
C ×4 at 0.9704 0.4546 0.2429; neighbours 1 O at 1.14 Å, 1 Co at 1.80 Å
O ×4 at 0.1855 0.9518 0.9857; neighbours 1 C at 1.14 Å
O ×4 at 0.4782 0.8351 0.3034; neighbours 1 C at 1.14 Å
O ×4 at 0.0813 0.6843 0.9657; neighbours 1 C at 1.14 Å
O ×4 at 0.7697 0.8311 0.9461; neighbours 1 C at 1.14 Å
O ×4 at 0.1591 0.6654 0.2598; neighbours 1 C at 1.14 Å
O ×4 at 0.4781 0.5217 0.3146; neighbours 1 C at 1.14 Å
O ×4 at 0.7350 0.4955 0.9526; neighbours 1 C at 1.14 Å
O ×4 at 0.0612 0.3974 0.2777; neighbours 1 C at 1.14 Å
Volume 313.7 Å³ per formula unit, formation energy -13.43 eV per formula unit

---

## Relaxed crystal structure (±1.2 kcal/mol per atom)

CoC8N6
Space group C2/m (No. 12), 30 atoms in the conventional cell
Cell: a = 12.817 Å, b = 7.390 Å, c = 5.211 Å, β = 110.24 °
Co ×2 at 0.5000 0.5000 0.5000; neighbours 6 N at 2.09–2.17 Å
C ×4 at 0.8483 0.5000 0.7697; neighbours 3 C at 1.40 Å
C ×4 at 0.7462 0.5000 0.8104; neighbours 1 N at 1.17 Å, 1 C at 1.40 Å
C ×8 at 0.8942 0.6624 0.7182; neighbours 1 N at 1.16 Å, 1 C at 1.40 Å
N ×4 at 0.6588 0.5000 0.8329; neighbours 1 C at 1.17 Å, 1 Co at 2.17 Å
N ×8 at 0.9350 0.7925 0.6719; neighbours 1 C at 1.16 Å, 1 Co at 2.09 Å
Volume 231.5 Å³ per formula unit, formation energy 161 kcal/mol

---

## Relaxed crystal structure (±0.03 eV/atom)

Co2C2O7
Space group P2_1/c (No. 14), 44 atoms in the conventional cell
Cell: a = 7.458 Å, b = 7.476 Å, c = 10.512 Å, β = 100.58 °
Co ×4 at 0.2254 0.4358 0.1312; neighbours 5 O at 1.72–2.21 Å
Co ×4 at 0.3482 0.6629 0.3993; neighbours 5 O at 1.79–2.21 Å
C ×4 at 0.1516 0.9257 0.3821; neighbours 3 O at 1.26–1.30 Å
C ×4 at 0.2648 0.1199 0.0680; neighbours 3 O at 1.26–1.32 Å
O ×4 at 0.0212 0.0346 0.3725; neighbours 1 C at 1.26 Å, 1 Co at 1.98 Å
O ×4 at 0.1781 0.8177 0.2926; neighbours 1 C at 1.28 Å, 1 Co at 1.92 Å
O ×4 at 0.1309 0.1900 0.1076; neighbours 1 C at 1.26 Å, 1 Co at 1.97 Å
O ×4 at 0.3539 0.4951 0.2781; neighbours 2 Co at 1.72–1.79 Å
O ×4 at 0.2710 0.9572 0.0372; neighbours 1 C at 1.26 Å, 1 Co at 1.88 Å
O ×4 at 0.2723 0.5877 0.9884; neighbours 1 C at 1.30 Å, 2 Co at 1.96–2.21 Å
O ×4 at 0.4002 0.2320 0.0624; neighbours 1 C at 1.32 Å, 2 Co at 1.92–2.21 Å
Volume 144.0 Å³ per formula unit, formation energy -1.186 eV/atom

---

## Relaxed crystal structures (±1.2 kcal/mol per atom)

### CoH32C8N2S4O10
Space group P2_1/c (No. 14), 114 atoms in the conventional cell
Cell: a = 8.981 Å, b = 11.012 Å, c = 13.826 Å, β = 123.85 °
Co ×2 at 0.0000 0.5000 0.5000; neighbours 2 O at 1.94 Å, 2 S at 2.17 Å
H ×4 at 0.8244 0.0273 0.4662; neighbours 1 C at 1.09 Å
H ×4 at 0.3794 0.4571 0.3402; neighbours 1 C at 1.09 Å
H ×4 at 0.2069 0.7769 0.4907; neighbours 1 O at 1.00 Å
H ×4 at 0.5701 0.9243 0.4412; neighbours 1 C at 1.09 Å
H ×4 at 0.8486 0.0435 0.3468; neighbours 1 C at 1.09 Å
H ×4 at 0.1621 0.1338 0.9587; neighbours 1 O at 1.05 Å
H ×4 at 0.3658 0.4536 0.7125; neighbours 1 C at 1.09 Å
H ×4 at 0.8800 0.8982 0.4162; neighbours 1 C at 1.09 Å
H ×4 at 0.4162 0.8500 0.3057; neighbours 1 C at 1.09 Å
H ×4 at 0.4473 0.8727 0.7687; neighbours 1 C at 1.09 Å
H ×4 at 0.2049 0.5051 0.4332; neighbours 1 O at 0.97 Å
H ×4 at 0.4708 0.6126 0.1490; neighbours 1 C at 1.09 Å
H ×4 at 0.6442 0.7041 0.9021; neighbours 1 C at 1.09 Å
H ×4 at 0.9698 0.8146 0.8706; neighbours 1 O at 1.00 Å
H ×4 at 0.4418 0.6290 0.6466; neighbours 1 C at 1.09 Å
H ×4 at 0.3325 0.3138 0.2696; neighbours 1 C at 1.09 Å
C ×4 at 0.5557 0.8744 0.3686; neighbours 3 H at 1.09 Å, 1 N at 1.49 Å
C ×4 at 0.1928 0.0164 0.6097; neighbours 3 H at 1.09 Å, 1 N at 1.49 Å
C ×4 at 0.4169 0.3940 0.2970; neighbours 3 H at 1.09 Å, 1 N at 1.49 Å
C ×4 at 0.5065 0.0694 0.2731; neighbours 3 H at 1.09 Å, 1 N at 1.49 Å
S ×4 at 0.8633 0.2532 0.6841; neighbours 3 O at 1.47–1.62 Å
S ×4 at 0.1009 0.8194 0.0665; neighbours 1 O at 1.62 Å, 1 Co at 2.17 Å
N ×4 at 0.3868 0.4553 0.1914; neighbours 4 C at 1.49 Å
O ×4 at 0.2226 0.8731 0.8412; neighbours 1 S at 1.47 Å
O ×4 at 0.0598 0.2524 0.4331; neighbours 1 S at 1.62 Å
O ×4 at 0.9467 0.7756 0.7985; neighbours 1 H at 1.00 Å, 1 S at 1.60 Å
O ×4 at 0.2380 0.6825 0.9391; neighbours 1 H at 1.00 Å, 1 S at 1.62 Å
O ×4 at 0.8003 0.9552 0.0106; neighbours 2 H at 0.97–1.05 Å, 1 Co at 1.94 Å
Volume 567.8 Å³ per formula unit, formation energy -602 kcal/mol

### CoH32C8N2S4O10
Space group P2_1/c (No. 14), 114 atoms in the conventional cell
Cell: a = 9.890 Å, b = 10.502 Å, c = 11.540 Å, β = 124.22 °
Co ×2 at 0.0000 0.5000 0.5000; neighbours 4 O at 2.11–2.12 Å, 2 S at 2.48 Å
H ×4 at 0.9126 0.6612 0.2910; neighbours 1 O at 0.98 Å
H ×4 at 0.8117 0.5334 0.2339; neighbours 1 O at 0.98 Å
H ×4 at 0.1970 0.5384 0.4156; neighbours 1 O at 0.98 Å
H ×4 at 0.1205 0.4008 0.3704; neighbours 1 O at 0.98 Å
H ×4 at 0.4110 0.4954 0.7271; neighbours 1 C at 1.09 Å
H ×4 at 0.5628 0.4057 0.7236; neighbours 1 C at 1.09 Å
H ×4 at 0.5779 0.4224 0.8844; neighbours 1 C at 1.09 Å
H ×4 at 0.8877 0.6352 0.9194; neighbours 1 C at 1.09 Å
H ×4 at 0.8473 0.4979 0.9879; neighbours 1 C at 1.09 Å
H ×4 at 0.8295 0.4866 0.8261; neighbours 1 C at 1.09 Å
H ×4 at 0.6043 0.5855 0.6206; neighbours 1 C at 1.09 Å
H ×4 at 0.4572 0.6742 0.6300; neighbours 1 C at 1.09 Å
H ×4 at 0.6601 0.7356 0.7091; neighbours 1 C at 1.09 Å
H ×4 at 0.6911 0.7561 0.9298; neighbours 1 C at 1.09 Å
H ×4 at 0.4880 0.6951 0.8521; neighbours 1 C at 1.09 Å
H ×4 at 0.6562 0.6207 0.0039; neighbours 1 C at 1.09 Å
C ×4 at 0.5390 0.4678 0.7856; neighbours 3 H at 1.09 Å, 1 N at 1.49 Å
C ×4 at 0.8151 0.5490 0.8937; neighbours 3 H at 1.09 Å, 1 N at 1.49 Å
C ×4 at 0.5861 0.6504 0.6840; neighbours 3 H at 1.09 Å, 1 N at 1.49 Å
C ×4 at 0.6169 0.6714 0.9077; neighbours 3 H at 1.09 Å, 1 N at 1.49 Å
S ×4 at 0.1514 0.7010 0.6092; neighbours 1 S at 2.02 Å, 1 Co at 2.48 Å
S ×4 at 0.1649 0.7118 0.7899; neighbours 3 O at 1.46–1.48 Å, 1 S at 2.02 Å
N ×4 at 0.6394 0.5848 0.8177; neighbours 4 C at 1.49 Å
O ×4 at 0.2543 0.8285 0.8617; neighbours 1 S at 1.46 Å
O ×4 at 0.8530 0.5976 0.3081; neighbours 2 H at 0.98 Å, 1 Co at 2.11 Å
O ×4 at 0.1708 0.4620 0.4479; neighbours 2 H at 0.98 Å, 1 Co at 2.12 Å
O ×4 at 0.9963 0.7159 0.7553; neighbours 1 S at 1.48 Å
O ×4 at 0.2503 0.5983 0.8743; neighbours 1 S at 1.47 Å
Volume 495.6 Å³ per formula unit, formation energy -766 kcal/mol

### CoV12H24C8N2O32
Space group P1 (No. 1), 79 atoms in the conventional cell
Cell: a = 6.897 Å, b = 10.014 Å, c = 12.014 Å, α = 89.42 °, β = 88.59 °, γ = 87.72 °
V: neighbours 4 to 6 O at 1.57–2.28 Å
Co: neighbours 5 O at 1.69–2.11 Å
H: neighbours 1 C at 1.08 Å
C: neighbours 3 H at 1.08 Å, 1 N at 1.49 Å
N: neighbours 4 C at 1.49 Å
O: neighbours 1 to 3 V at 1.57–2.28 Å, 0 to 1 Co at 1.69–2.11 Å
Volume 828.8 Å³ per formula unit, formation energy -2376 kcal/mol

### CoV4H4C4N2O10
Space group C2/c (No. 15), 100 atoms in the conventional cell
Cell: a = 14.313 Å, b = 6.993 Å, c = 11.400 Å, β = 90.15 °
V ×8 at 0.2890 0.6371 0.4002; neighbours 5 O at 1.64–1.96 Å
V ×8 at 0.2861 0.3664 0.6061; neighbours 5 O at 1.64–2.00 Å
Co ×4 at 0.5000 0.6727 0.2500; neighbours 4 O at 2.04 Å, 2 N at 2.11 Å
H ×8 at 0.0329 0.8514 0.4271; neighbours 1 C at 1.08 Å
H ×8 at 0.0411 0.4919 0.4230; neighbours 1 C at 1.08 Å
C ×8 at 0.0187 0.7719 0.3477; neighbours 1 H at 1.08 Å, 1 N at 1.34 Å, 1 C at 1.39 Å
C ×8 at 0.0211 0.5737 0.3465; neighbours 1 H at 1.08 Å, 1 N at 1.33 Å, 1 C at 1.39 Å
N ×4 at 0.0000 0.4750 0.2500; neighbours 2 C at 1.33 Å, 1 Co at 2.11 Å
N ×4 at 0.5000 0.3702 0.2500; neighbours 2 C at 1.34 Å, 1 Co at 2.12 Å
O ×8 at 0.4005 0.6753 0.3781; neighbours 1 V at 1.64 Å, 1 Co at 2.04 Å
O ×8 at 0.3983 0.3289 0.6227; neighbours 1 V at 1.64 Å, 1 Co at 2.05 Å
O ×8 at 0.2790 0.6317 0.5716; neighbours 3 V at 1.90–1.96 Å
O ×8 at 0.2632 0.3752 0.4328; neighbours 3 V at 1.88–2.00 Å
O ×8 at 0.2395 0.6182 0.2426; neighbours 2 V at 1.70–1.93 Å
Volume 285.3 Å³ per formula unit, formation energy -779 kcal/mol

---

## ACoC2 in Amm2 (No. 38): A = Sm, Tb, Dy, Ho and Er

compound  a (Å)  b (Å)  c (Å)  A–C distance (Å)  formation energy (kcal/mol)
SmCoC2    3.642  4.524  6.053  2.68              -34
TbCoC2    3.546  4.504  6.023  2.64              -36
DyCoC2    3.511  4.500  6.010  2.62              -37
HoCoC2    3.481  4.495  6.002  2.61              -38
ErCoC2    3.454  4.490  5.992  2.60              -38